Relaxed crystal structures (computed, from a machine-learned potential, ±3 kJ/mol per atom)

### SiBr3
Space group C2/m (No. 12), 16 atoms in the conventional cell
Cell: a = 6.564 Å, b = 11.312 Å, c = 7.414 Å, β = 108.13 °
Si ×4 at 0.0486 0.5000 0.6643; neighbours 3 Br at 2.19 Å, 1 Si at 2.32 Å
Br ×4 at 0.7561 0.5000 0.7477; neighbours 1 Si at 2.19 Å
Br ×8 at 0.2386 0.3409 0.7710; neighbours 1 Si at 2.19 Å
Volume 130.8 Å³ per formula unit, formation energy -334 kJ/mol

---

### Sm5Br11
Space group P2_1/m (No. 11), 64 atoms in the conventional cell
Cell: a = 7.063 Å, b = 36.779 Å, c = 7.578 Å, β = 90.00 °
Sm ×4 at 0.4708 0.4448 0.1639; neighbours 7 Br at 3.00–3.17 Å
Sm ×4 at 0.0191 0.1554 0.2642; neighbours 8 Br at 2.99–3.62 Å
Sm ×2 at 0.0117 0.2500 0.6703; neighbours 8 Br at 2.97–3.16 Å
Sm ×4 at 0.5248 0.6554 0.2357; neighbours 8 Br at 2.99–3.62 Å
Sm ×2 at 0.5182 0.7500 0.8295; neighbours 8 Br at 2.97–3.16 Å
Sm ×4 at 0.0272 0.0551 0.6646; neighbours 7 Br at 3.01–3.16 Å
Br ×4 at 0.3281 0.5830 0.1614; neighbours 3 Sm at 3.02–3.06 Å
Br ×4 at 0.1752 0.5829 0.6604; neighbours 3 Sm at 3.01–3.05 Å
Br ×4 at 0.8171 0.7974 0.0330; neighbours 4 Sm at 3.07–3.14 Å
Br ×4 at 0.6905 0.6053 0.5307; neighbours 4 Sm at 3.10–3.17 Å
Br ×4 at 0.2599 0.4928 0.9025; neighbours 3 Sm at 3.01–3.04 Å
Br ×4 at 0.8638 0.1695 0.6250; neighbours 3 Sm at 2.99–3.16 Å
Br ×4 at 0.8135 0.6052 0.0304; neighbours 4 Sm at 3.10–3.16 Å
Br ×2 at 0.8807 0.2500 0.2984; neighbours 4 Sm at 2.97–3.62 Å
Br ×4 at 0.2402 0.4926 0.4026; neighbours 3 Sm at 3.00–3.05 Å
Br ×4 at 0.3701 0.8306 0.8745; neighbours 3 Sm at 2.99–3.16 Å
Br ×4 at 0.6893 0.7026 0.5326; neighbours 4 Sm at 3.07–3.14 Å
Br ×2 at 0.3869 0.7500 0.2012; neighbours 4 Sm at 2.97–3.62 Å
Volume 492.1 Å³ per formula unit, formation energy -3541 kJ/mol

Relaxed crystal structures (±0.04 eV/atom)

### Sm6Br13
Space group C2/c (No. 15), 76 atoms in the conventional cell
Cell: a = 44.452 Å, b = 7.104 Å, c = 7.562 Å, β = 98.53 °
Sm ×8 at 0.3799 0.7756 0.8488; neighbours 8 Br at 3.00–3.97 Å
Sm ×8 at 0.2041 0.7230 0.6259; neighbours 7 Br at 3.01–3.18 Å
Sm ×8 at 0.4613 0.7663 0.5124; neighbours 8 Br at 2.98–3.33 Å
Br ×8 at 0.4205 0.9386 0.1809; neighbours 4 Sm at 3.09–3.16 Å
Br ×8 at 0.2559 0.9911 0.6004; neighbours 3 Sm at 3.01–3.05 Å
Br ×4 at 0.5000 0.9380 0.2500; neighbours 4 Sm at 3.07–3.11 Å
Br ×8 at 0.1041 0.8971 0.4889; neighbours 3 Sm at 3.00–3.13 Å
Br ×8 at 0.1794 0.0722 0.7822; neighbours 3 Sm at 3.02 Å
Br ×8 at 0.0333 0.1288 0.6124; neighbours 4 Sm at 2.98–3.97 Å
Br ×8 at 0.1618 0.4408 0.3940; neighbours 4 Sm at 3.11–3.18 Å
Volume 590.4 Å³ per formula unit, formation energy -2.302 eV/atom

---

### SrBr3
Space group P2_1/m (No. 11), 8 atoms in the conventional cell
Cell: a = 5.714 Å, b = 4.523 Å, c = 9.555 Å, β = 98.57 °
Sr ×2 at 0.2946 0.2500 0.6792; neighbours 8 Br at 3.11–3.13 Å
Br ×2 at 0.0859 0.7500 0.8505; neighbours 1 Br at 2.83 Å, 2 Sr at 3.13 Å
Br ×2 at 0.2385 0.7500 0.4532; neighbours 4 Sr at 3.11 Å
Br ×2 at 0.5904 0.7500 0.8506; neighbours 1 Br at 2.83 Å, 2 Sr at 3.13 Å
Volume 122.1 Å³ per formula unit, formation energy -1.770 eV/atom

---

### SrThBr6
Space group Pmma (No. 51), 16 atoms in the conventional cell
Cell: a = 9.148 Å, b = 4.382 Å, c = 11.701 Å
Sr ×2 at 0.7500 0.5000 0.2627; neighbours 8 Br at 3.13 Å
Th ×2 at 0.7500 0.0000 0.7324; neighbours 9 Br at 2.98–3.26 Å
Br ×4 at 0.5668 0.5000 0.6353; neighbours 2 Th at 2.98 Å, 1 Sr at 3.13 Å
Br ×2 at 0.7500 0.5000 0.9059; neighbours 2 Th at 2.99 Å
Br ×2 at 0.7500 0.0000 0.4535; neighbours 2 Sr at 3.13 Å, 1 Th at 3.26 Å
Br ×4 at 0.5487 0.0000 0.1532; neighbours 1 Th at 3.04 Å, 2 Sr at 3.14 Å
Volume 234.5 Å³ per formula unit, formation energy -2.113 eV/atom

---

### TlSr2Br5
Space group P2_1/c (No. 14), 32 atoms in the conventional cell
Cell: a = 9.263 Å, b = 8.213 Å, c = 13.165 Å, β = 90.06 °
Sr ×4 at 0.9988 0.5270 0.8219; neighbours 8 Br at 3.11–3.24 Å
Sr ×4 at 0.7492 0.5722 0.5062; neighbours 7 Br at 3.00–3.17 Å
Tl ×4 at 0.4914 0.5414 0.8306; neighbours 8 Br at 3.24–3.72 Å
Br ×4 at 0.4615 0.6708 0.5914; neighbours 2 Sr at 3.00–3.07 Å, 2 Tl at 3.24–3.34 Å
Br ×4 at 0.7804 0.3330 0.6841; neighbours 3 Sr at 3.07–3.24 Å, 2 Tl at 3.48–3.72 Å
Br ×4 at 0.7687 0.8088 0.7813; neighbours 3 Sr at 3.11–3.19 Å, 2 Tl at 3.41–3.44 Å
Br ×4 at 0.7797 0.9571 0.5020; neighbours 3 Sr at 3.13–3.17 Å, 2 Tl at 3.41–3.50 Å
Br ×4 at 0.9592 0.1630 0.9016; neighbours 4 Sr at 3.05–3.19 Å
Volume 250.4 Å³ per formula unit, formation energy -2.071 eV/atom